Isostructural Mn3TO8, T = Ti, V, Cr, Fe and Co, P6_3mc (No. 186) (calculated, machine-learned potential, ±3 kJ/mol per atom)

- Mn3TiO8: a 5.656 Å, c 8.889 Å, volume per formula unit 123.1 Å³, T–O distance 1.89 Å, formation energy -2478 kJ/mol
- Mn3VO8: a 5.655 Å, c 8.739 Å, volume per formula unit 121.0 Å³, T–O distance 1.84 Å, formation energy -2260 kJ/mol
- Mn3CrO8: a 5.643 Å, c 8.678 Å, volume per formula unit 119.6 Å³, T–O distance 1.87 Å, formation energy -2111 kJ/mol
- Mn3FeO8: a 5.637 Å, c 8.594 Å, volume per formula unit 118.2 Å³, T–O distance 1.88 Å, formation energy -1892 kJ/mol
- Mn3CoO8: a 5.630 Å, c 8.501 Å, volume per formula unit 116.7 Å³, T–O distance 1.87 Å, formation energy -1811 kJ/mol